Polymorphs of MnGeO3 (computed, from a machine-learned potential, ±7 meV/atom)

a) Pbca, 60.3 Å³ per formula unit, relative energy 4 meV/atom
   Mn: 6 O at 2.08–2.41 Å
   Ge: 4 O at 1.71–1.80 Å
   O: 1 to 2 Ge at 1.71–1.80 Å, 1 to 3 Mn at 2.08–2.41 Å
b) R-3, 51.5 Å³ per formula unit, relative energy 6 meV/atom
   Mn: 6 O at 2.08–2.32 Å
   Ge: 6 O at 1.86–1.93 Å
   O: 2 Ge at 1.86–1.93 Å, 2 Mn at 2.08–2.32 Å
c) C2/c, 58.6 Å³ per formula unit, relative energy 0 meV/atom
   Mn: 6 O at 2.09–2.34 Å
   Ge: 4 O at 1.71–1.80 Å
   O: 1 to 2 Ge at 1.71–1.80 Å, 1 to 3 Mn at 2.09–2.34 Å

---

Polymorphs of MnGeTe2 (±3 kJ/mol)

A) P4/mmm, 101.2 Å³ per formula unit, energy above the lowest 0.0 kJ/mol; a = 4.155 Å, c = 5.863 Å
   Mn (0.500, 0.500, 0.500): 6 Te at 2.93 Å
   Ge (0.000, 0.000, 0.000): 6 Te at 2.93 Å
   Te (0.000, 0.000, 0.500): 2 Ge at 2.93 Å, 4 Mn at 2.94 Å
   Te (0.500, 0.500, 0.000): 2 Mn at 2.93 Å, 4 Ge at 2.94 Å
B) R-3m, 101.9 Å³ per formula unit, energy above the lowest 5.9 kJ/mol; a = 4.165 Å, c = 20.344 Å
   Mn (0.667, 0.333, 0.833): 6 Te at 2.92 Å
   Ge (0.333, 0.667, 0.667): 6 Te at 2.97 Å
   Te (0.000, 0.000, 0.752): 3 Mn at 2.92 Å, 3 Ge at 2.97 Å

---

Polymorphs of MnH11C5NO6 (±4 kcal/mol)

1) Cc, 222.5 Å³ per formula unit, energy above the lowest 9.6 kcal/mol; a = 14.317 Å, b = 8.306 Å, c = 8.760 Å, β = 121.3 °
   Mn: 6 O at 2.16–2.20 Å
   H: 0 to 1 C at 1.08–1.10 Å, 0 to 1 N at 1.04 Å
   C: 1 to 3 H at 1.08–1.10 Å, 0 to 1 N at 1.48 Å, 0 to 2 O at 1.25 Å
   N: 2 H at 1.04 Å, 2 C at 1.48 Å
   O: 1 C at 1.25 Å, 1 Mn at 2.16–2.20 Å
2) Pna2_1, 216.6 Å³ per formula unit, energy above the lowest 0.0 kcal/mol; a = 8.922 Å, b = 8.181 Å, c = 11.871 Å
   Mn: 6 O at 2.17–2.21 Å
   H: 0 to 1 C at 1.08–1.10 Å, 0 to 1 N at 1.03 Å
   C: 1 to 3 H at 1.08–1.10 Å, 0 to 2 O at 1.25–1.27 Å, 0 to 1 N at 1.49 Å, 0 to 1 C at 1.51 Å
   N: 3 H at 1.03 Å, 1 C at 1.49 Å
   O: 1 C at 1.25–1.27 Å, 1 Mn at 2.17–2.21 Å

---

Polymorphs of MnH12C2N2Cl4 (±14 kJ/mol)

1) Cmce, 247.4 Å³ per formula unit, relative energy 2.9 kJ/mol
   Mn: 6 Cl at 2.49–2.55 Å
   H: 0 to 1 N at 1.02 Å, 0 to 1 C at 1.08 Å
   C: 3 H at 1.08 Å, 1 N at 1.48 Å
   N: 3 H at 1.02 Å, 1 C at 1.48 Å
   Cl: 1 to 2 Mn at 2.49–2.55 Å
2) P4_2/ncm, 247.9 Å³ per formula unit, relative energy 0.0 kJ/mol
   Mn: 6 Cl at 2.49–2.57 Å
   H: 0 to 1 N at 1.03 Å, 0 to 1 C at 1.08 Å
   C: 3 H at 1.08 Å, 1 N at 1.48 Å
   N: 3 H at 1.03 Å, 1 C at 1.48 Å
   Cl: 1 to 2 Mn at 2.49–2.57 Å

---

Polymorphs of MnH2BPO6 (±7 kJ/mol)

1) P3_121, 105.1 Å³ per formula unit, relative energy 0.0 kJ/mol; a = 7.522 Å, c = 12.870 Å
   Mn: 6 O at 2.14–2.21 Å
   B: 4 O at 1.45–1.49 Å
   P: 4 O at 1.52–1.55 Å
   H: 1 O at 0.97 Å
   O: 0 to 1 H at 0.97 Å, 0 to 1 B at 1.45–1.49 Å, 0 to 2 Mn at 2.14–2.21 Å, 0 to 1 P at 1.52–1.55 Å

2) P3_221, 105.1 Å³ per formula unit, relative energy 0.0 kJ/mol; a = 7.521 Å, c = 12.870 Å
   Mn: 6 O at 2.14–2.21 Å
   B: 4 O at 1.45–1.49 Å
   P: 4 O at 1.52–1.55 Å
   H: 1 O at 0.97 Å
   O: 0 to 1 H at 0.97 Å, 0 to 1 B at 1.45–1.49 Å, 0 to 2 Mn at 2.14–2.21 Å, 0 to 1 P at 1.52–1.55 Å

---

Polymorphs of MnH4S2O10 (±3 kcal/mol)

A) P2_1/c, 169.7 Å³ per formula unit, energy above the lowest 0.0 kcal/mol; a = 5.500 Å, b = 12.871 Å, c = 4.862 Å, β = 99.6 °
   Mn: 6 O at 1.87–1.91 Å
   H: 1 O at 0.98 Å
   S: 4 O at 1.43–1.52 Å
   O: 0 to 1 S at 1.43–1.52 Å, 0 to 1 Mn at 1.87–1.91 Å, 0 to 2 H at 0.98 Å

B) P-1, 167.4 Å³ per formula unit, energy above the lowest 0.2 kcal/mol; a = 5.409 Å, b = 7.215 Å, c = 9.651 Å, α = 68.6 °, β = 83.2 °, γ = 72.7 °
   Mn: 6 O at 1.85–1.92 Å
   H: 1 O at 0.98 Å
   S: 4 O at 1.43–1.53 Å
   O: 0 to 1 S at 1.43–1.53 Å, 0 to 1 Mn at 1.85–1.92 Å, 0 to 2 H at 0.98 Å